Crystal structure (calculated, ±0.03 eV per atom)

### Ca2Mn2O5
Space group P1 (No. 1), 36 atoms in the conventional cell
Cell: a = 7.414 Å, b = 7.490 Å, c = 7.815 Å, α = 89.90 °, β = 85.28 °, γ = 89.98 °
Ca ×1 at 0.7347 0.7478 0.7251; neighbours 8 O at 2.20–3.09 Å
Ca ×1 at 0.7271 0.7565 0.2835; neighbours 7 O at 2.35–2.93 Å
Ca ×1 at 0.2717 0.7639 0.7555; neighbours 7 O at 2.27–2.65 Å
Ca ×1 at 0.2436 0.7626 0.2550; neighbours 10 O at 2.38–3.12 Å
Ca ×1 at 0.7487 0.2466 0.7562; neighbours 8 O at 2.28–2.72 Å
Ca ×1 at 0.7319 0.2766 0.2761; neighbours 9 O at 2.34–3.09 Å
Ca ×1 at 0.2401 0.2581 0.7191; neighbours 7 O at 2.27–2.56 Å
Ca ×1 at 0.2641 0.2751 0.2258; neighbours 9 O at 2.32–3.06 Å
Mn ×1 at 0.9881 0.0051 0.0098; neighbours 4 O at 1.81–1.90 Å
Mn ×1 at 0.9911 0.0109 0.4845; neighbours 5 O at 1.86–2.05 Å
Mn ×1 at 0.5240 0.0035 0.9917; neighbours 5 O at 1.86–2.11 Å
Mn ×1 at 0.4812 0.0108 0.5009; neighbours 6 O at 1.91–2.15 Å
Mn ×1 at 0.0169 0.5014 0.9906; neighbours 5 O at 1.91–1.99 Å
Mn ×1 at 0.9864 0.5017 0.4967; neighbours 5 O at 1.90–1.98 Å
Mn ×1 at 0.5192 0.5091 0.9959; neighbours 5 O at 1.89–1.97 Å
Mn ×1 at 0.4775 0.5098 0.4966; neighbours 5 O at 1.90–1.97 Å
O ×1 at 0.0686 0.0337 0.2269; neighbours 2 Mn at 1.86–2.05 Å, 3 Ca at 2.32–3.09 Å
O ×1 at 0.4591 0.0569 0.7719; neighbours 2 Mn at 1.86–2.14 Å, 4 Ca at 2.28–3.09 Å
O ×1 at 0.4958 0.9603 0.2293; neighbours 2 Mn at 1.88–2.15 Å, 4 Ca at 2.36–2.99 Å
O ×1 at 0.0063 0.2468 0.9427; neighbours 2 Mn at 1.89–1.95 Å, 3 Ca at 2.36–3.05 Å
O ×1 at 0.0006 0.4734 0.2440; neighbours 2 Mn at 1.98 Å, 4 Ca at 2.45–2.93 Å
O ×1 at 0.4957 0.5484 0.2464; neighbours 2 Mn at 1.97 Å, 4 Ca at 2.35–2.71 Å
O ×1 at 0.0590 0.7613 0.9983; neighbours 2 Mn at 1.90–1.97 Å, 2 Ca at 2.37–2.52 Å
O ×1 at 0.9515 0.7551 0.4832; neighbours 2 Mn at 1.92–1.94 Å, 3 Ca at 2.37–2.69 Å
O ×1 at 0.4900 0.7528 0.9425; neighbours 2 Mn at 1.89–1.94 Å, 3 Ca at 2.27–2.93 Å
O ×1 at 0.5159 0.7555 0.5386; neighbours 2 Mn at 1.90–1.95 Å, 4 Ca at 2.27–3.12 Å
O ×1 at 0.0054 0.2555 0.5504; neighbours 2 Mn at 1.90 Å, 4 Ca at 2.27–3.07 Å
O ×1 at 0.5497 0.2560 0.0387; neighbours 2 Mn at 1.94 Å, 3 Ca at 2.39–2.55 Å
O ×1 at 0.4443 0.2620 0.4613; neighbours 2 Mn at 1.90–1.93 Å, 3 Ca at 2.36–2.48 Å
O ×1 at 0.7943 0.9786 0.8857; neighbours 2 Mn at 1.81–2.11 Å, 2 Ca at 2.20–2.28 Å
O ×1 at 0.7387 0.0400 0.4720; neighbours 2 Mn at 1.89–1.92 Å, 4 Ca at 2.34–2.95 Å
O ×1 at 0.2263 0.9719 0.5428; neighbours 2 Mn at 1.86–1.91 Å, 3 Ca at 2.32–2.74 Å
O ×1 at 0.7759 0.5240 0.9226; neighbours 2 Mn at 1.91–1.95 Å, 2 Ca at 2.31–2.47 Å
O ×1 at 0.7258 0.4712 0.5352; neighbours 2 Mn at 1.91–1.94 Å, 4 Ca at 2.43–2.90 Å
O ×1 at 0.2749 0.4693 0.9433; neighbours 2 Mn at 1.91–1.93 Å, 3 Ca at 2.39–2.65 Å
O ×1 at 0.2257 0.5376 0.5611; neighbours 2 Mn at 1.90 Å, 3 Ca at 2.32–2.92 Å
Volume 108.1 Å³ per formula unit, formation energy -23.07 eV per formula unit

* * *

### CaMn3O6
Space group P2_1/c (No. 14), 80 atoms in the conventional cell
Cell: a = 8.475 Å, b = 11.243 Å, c = 10.666 Å, β = 122.37 °
Ca ×4 at 0.4476 0.1662 0.2551; neighbours 8 O at 2.24–2.56 Å
Ca ×4 at 0.0588 0.1657 0.2573; neighbours 8 O at 2.25–2.56 Å
Mn ×4 at 0.5423 0.3840 0.4423; neighbours 6 O at 1.89–2.26 Å, 1 Mn at 2.80 Å
Mn ×4 at 0.1315 0.8837 0.0729; neighbours 6 O at 1.90–2.31 Å
Mn ×4 at 0.5301 0.9049 0.4194; neighbours 6 O at 1.86–1.98 Å
Mn ×4 at 0.1406 0.4038 0.0907; neighbours 6 O at 1.89–2.20 Å, 1 Mn at 2.78 Å
Mn ×4 at 0.2059 0.3947 0.4321; neighbours 6 O at 1.89–2.39 Å, 1 Mn at 2.80 Å
Mn ×4 at 0.1916 0.9045 0.4155; neighbours 6 O at 1.84–2.00 Å, 1 Mn at 2.78 Å
O ×4 at 0.3967 0.8544 0.2116; neighbours 3 Mn at 1.95–2.00 Å, 1 Ca at 2.42 Å
O ×4 at 0.2892 0.3321 0.3081; neighbours 3 Mn at 1.92–2.12 Å, 2 Ca at 2.53 Å
O ×4 at 0.3259 0.5213 0.1099; neighbours 3 Mn at 1.93–1.98 Å, 1 Ca at 2.34 Å
O ×4 at 0.3392 0.0250 0.3828; neighbours 3 Mn at 1.95–2.00 Å, 2 Ca at 2.56 Å
O ×4 at 0.2733 0.3024 0.0318; neighbours 3 Mn at 1.86–2.39 Å, 2 Ca at 2.51–2.54 Å
O ×4 at 0.4000 0.8059 0.4744; neighbours 3 Mn at 1.87–2.26 Å, 1 Ca at 2.47 Å
O ×4 at 0.5375 0.5795 0.4273; neighbours 3 Mn at 1.89–2.20 Å, 1 Ca at 2.24 Å
O ×4 at 0.1310 0.0895 0.0754; neighbours 3 Mn at 1.94–2.31 Å, 2 Ca at 2.47 Å
O ×4 at 0.0539 0.8512 0.2090; neighbours 3 Mn at 1.92–1.95 Å, 1 Ca at 2.40 Å
O ×4 at 0.0003 0.5117 0.1295; neighbours 3 Mn at 1.87–2.20 Å, 1 Ca at 2.31 Å
O ×4 at 0.9351 0.2987 0.0386; neighbours 3 Mn at 1.84–2.29 Å, 1 Ca at 2.48 Å
O ×4 at 0.2002 0.5832 0.4341; neighbours 3 Mn at 1.89–2.12 Å, 1 Ca at 2.25 Å
Volume 107.3 Å³ per formula unit, formation energy -23.16 eV per formula unit